Crystal structure (calculated, from a machine-learned potential, ±5 kJ/mol per atom)

### Sr2InPb
Space group Fm-3m (No. 225), 16 atoms in the conventional cell
Cell: a = 8.077 Å
Sr ×8; neighbours 4 Pb at 3.50 Å, 4 In at 3.50 Å, 6 Sr at 4.04 Å
In ×4; neighbours 8 Sr at 3.50 Å
Pb ×4; neighbours 8 Sr at 3.50 Å
Volume 131.7 Å³ per formula unit, formation energy -216 kJ/mol
Same arrangement of atoms: LiSr2Al, Sc2AuZn, Ce2AgPb, Eu2CdTl